## Crystal structure (calculated, from a machine-learned potential, ±0.03 eV per atom)

### Ag2Co3P4O14
Space group P-1 (No. 2), 46 atoms in the conventional cell
Cell: a = 5.299 Å, b = 6.373 Å, c = 16.317 Å, α = 80.82 °, β = 81.43 °, γ = 72.85 °
Co ×2 at 0.2338 0.9615 0.3407; neighbours 6 O at 2.07–2.26 Å
Co ×2 at 0.8017 0.7179 0.4130; neighbours 5 O at 1.99–2.08 Å
Co ×2 at 0.9657 0.3655 0.1979; neighbours 6 O at 2.06–2.17 Å
Ag ×2 at 0.8995 0.7379 0.0224; neighbours 6 O at 2.40–2.68 Å
Ag ×2 at 0.3970 0.7371 0.1345; neighbours 6 O at 2.39–2.75 Å
P ×2 at 0.5684 0.2457 0.0860; neighbours 4 O at 1.51–1.61 Å
P ×2 at 0.8151 0.9009 0.2206; neighbours 4 O at 1.51–1.59 Å
P ×2 at 0.7059 0.2174 0.4586; neighbours 4 O at 1.50–1.60 Å
P ×2 at 0.3598 0.4282 0.3247; neighbours 4 O at 1.49–1.59 Å
O ×2 at 0.7253 0.3980 0.1019; neighbours 1 P at 1.52 Å, 1 Co at 2.11 Å, 3 Ag at 2.42–2.68 Å
O ×2 at 0.6854 0.1381 0.0073; neighbours 1 P at 1.51 Å, 3 Ag at 2.39–2.51 Å
O ×2 at 0.2704 0.3489 0.0925; neighbours 1 P at 1.52 Å, 1 Co at 2.17 Å, 1 Ag at 2.40 Å
O ×2 at 0.5961 0.0485 0.1622; neighbours 2 P at 1.59–1.61 Å, 1 Ag at 2.63 Å
O ×2 at 0.9518 0.6974 0.1765; neighbours 1 P at 1.52 Å, 1 Co at 2.07 Å, 2 Ag at 2.43–2.53 Å
O ×2 at 0.0137 0.0274 0.2265; neighbours 1 P at 1.52 Å, 2 Co at 2.08–2.26 Å, 1 Ag at 2.75 Å
O ×2 at 0.6464 0.8597 0.3015; neighbours 1 P at 1.51 Å, 2 Co at 2.07–2.12 Å
O ×2 at 0.8393 0.3981 0.4508; neighbours 1 P at 1.50 Å, 1 Co at 1.99 Å
O ×2 at 0.8811 0.0143 0.4193; neighbours 1 P at 1.53 Å, 2 Co at 2.07 Å
O ×2 at 0.5897 0.1561 0.5474; neighbours 1 P at 1.52 Å, 2 Co at 2.04–2.10 Å
O ×2 at 0.4413 0.3008 0.4130; neighbours 2 P at 1.59 Å
O ×2 at 0.6014 0.4498 0.2680; neighbours 1 P at 1.49 Å, 1 Co at 2.06 Å, 1 Ag at 2.74 Å
O ×2 at 0.2085 0.2880 0.2957; neighbours 1 P at 1.53 Å, 2 Co at 2.07–2.10 Å
O ×2 at 0.1734 0.6528 0.3436; neighbours 1 P at 1.53 Å, 2 Co at 2.08 Å
Volume 258.4 Å³ per formula unit, formation energy -45.64 eV per formula unit


## Crystal structure (±0.05 eV per atom)

### GdHC2PO6
Space group C2/m (No. 12), 88 atoms in the conventional cell
Cell: a = 15.155 Å, b = 9.822 Å, c = 8.606 Å, β = 101.54 °
Gd ×8 at 0.2834 0.2949 0.2343; neighbours 7 O at 2.21–2.48 Å
P ×4 at 0.1936 0.5000 0.4936; neighbours 1 H at 1.39 Å, 3 O at 1.51–1.55 Å
P ×4 at 0.3257 0.5000 0.9903; neighbours 1 H at 1.39 Å, 3 O at 1.52 Å
H ×4 at 0.1042 0.5000 0.4152; neighbours 1 P at 1.39 Å
H ×4 at 0.3940 0.5000 0.9035; neighbours 1 P at 1.39 Å
C ×8 at 0.9627 0.6976 0.0888; neighbours 1 O at 1.25 Å, 2 C at 1.46 Å
C ×8 at 0.0588 0.3076 0.0853; neighbours 1 O at 1.25 Å, 2 C at 1.46 Å
O ×4 at 0.2534 0.5000 0.3672; neighbours 1 P at 1.55 Å, 2 Gd at 2.40 Å
O ×8 at 0.2105 0.6302 0.5892; neighbours 1 P at 1.51 Å, 1 Gd at 2.21 Å
O ×8 at 0.9190 0.7070 0.1966; neighbours 1 C at 1.25 Å, 1 Gd at 2.31 Å
O ×4 at 0.3641 0.5000 0.1688; neighbours 1 P at 1.53 Å, 2 Gd at 2.48 Å
O ×8 at 0.2706 0.6293 0.9554; neighbours 1 P at 1.52 Å, 2 Gd at 2.33–2.48 Å
O ×8 at 0.1288 0.3141 0.1897; neighbours 1 C at 1.25 Å, 1 Gd at 2.31 Å
O ×8 at 0.4378 0.4387 0.6150; neighbours 1 O at 1.20 Å
Volume 156.9 Å³ per formula unit, formation energy −19.38 eV per formula unit